Solid-state reactions, energies at 0 K (calculated)

2 K3N + Lu2S3 = 3 K2S + 2 LuN   -11.46 ± 0.4 eV
Rb2Te + CdF2 = 2 RbF + CdTe   -1.79 ± 0.18 eV
2 Al2S3 + 3 HfCl4 = 4 AlCl3 + 3 HfS2   -1.06 ± 0.6 eV
3 Rb2S + 2 YCl3 = 6 RbCl + Y2S3   -7.29 ± 0.4 eV
2 AgF + CdSe = Ag2Se + CdF2   -2.00 ± 0.18 eV
SrO + BaI2 = SrI2 + BaO   0.86 ± 0.08 eV